## ZnGaH4P2NO8 polymorphs (calculated, from a machine-learned potential, ±3 kcal/mol)

a) P1, 193.4 Å³ per formula unit, energy above the lowest 0.0 kcal/mol
   Zn: 4 O at 1.89–1.97 Å
   Ga: 4 O at 1.79–1.84 Å
   P: 4 O at 1.50–1.57 Å
   H: 1 N at 1.02 Å
   N: 4 H at 1.02 Å
   O: 1 P at 1.50–1.57 Å, 0 to 1 Ga at 1.79–1.84 Å, 0 to 1 Zn at 1.89–1.97 Å
b) P2_1, 193.7 Å³ per formula unit, energy above the lowest 12.7 kcal/mol
   Zn: 4 O at 1.89–1.96 Å
   Ga: 4 O at 1.81–2.02 Å, 0 to 1 N at 2.01 Å
   P: 4 O at 1.49–1.68 Å
   H: 0 to 1 N at 1.02 Å, 0 to 1 O at 0.98 Å
   N: 3 to 4 H at 1.02 Å, 0 to 1 Ga at 2.01 Å
   O: 1 P at 1.49–1.68 Å, 0 to 1 Zn at 1.89–1.96 Å, 0 to 1 Ga at 1.81–2.02 Å, 0 to 1 H at 0.98 Å